Crystal structures (computed, ±0.05 eV/atom)

### Co21In2B6
Space group Fm-3m (No. 225), 116 atoms in the conventional cell
Cell: a = 10.551 Å
In ×8 at 0.7500 0.2500 0.7500
Co ×4 at 0.5000 0.0000 0.0000
Co ×32 at 0.3863 0.8863 0.6137
Co ×48 at 0.6684 0.6684 0.5000
B ×24 at 0.5000 0.0000 0.7250
Volume 293.6 Å³ per formula unit, formation energy -0.133 eV/atom

---

### Mg2CoIr5B2
Space group P4/mbm (No. 127), 20 atoms in the conventional cell
Cell: a = 9.337 Å, c = 2.891 Å
Mg ×4 at 0.3235 0.8235 0.0000
Co ×2 at 0.0000 0.0000 0.0000
B ×4 at 0.1262 0.6262 0.0000
Ir ×2 at 0.0000 0.5000 0.5000
Ir ×8 at 0.2136 0.0708 0.5000
Volume 126.0 Å³ per formula unit, formation energy -0.336 eV/atom

---

### K2CoB12O30
Space group P-1 (No. 2), 45 atoms in the conventional cell
Cell: a = 7.787 Å, b = 8.426 Å, c = 9.823 Å, α = 93.25 °, β = 100.40 °, γ = 91.02 °
K ×2 at 0.2268 0.3789 0.1116
Co ×1 at 0.0000 0.0000 0.0000
B ×2 at 0.1425 0.7490 0.1772
B ×2 at 0.1729 0.8913 0.4220
B ×2 at 0.3074 0.0176 0.2264
B ×2 at 0.4299 0.7978 0.1181
B ×2 at 0.0574 0.6292 0.3793
B ×2 at 0.3116 0.1443 0.4577
O ×2 at 0.2107 0.8835 0.2897
O ×2 at 0.5543 0.7388 0.0457
O ×2 at 0.2931 0.6962 0.1204
O ×2 at 0.0750 0.6201 0.2451
O ×2 at 0.0060 0.4885 0.4278
O ×2 at 0.0955 0.7642 0.4662
O ×2 at 0.2202 0.0257 0.5051
O ×2 at 0.3737 0.2815 0.5451
O ×2 at 0.3600 0.1420 0.3345
O ×2 at 0.4526 0.9456 0.1794
O ×2 at 0.0113 0.8125 0.0757
O ×2 at 0.8113 0.2106 0.2100
O ×2 at 0.1823 0.0766 0.1181
O ×2 at 0.6960 0.2869 0.2459
O ×2 at 0.6999 0.6998 0.3425
Volume 632.7 Å³ per formula unit, formation energy -1.826 eV/atom

---

### LaCo2B2
Space group I4/mmm (No. 139), 10 atoms in the conventional cell
Cell: a = 3.606 Å, c = 10.184 Å
La ×2 at 0.0000 0.0000 0.0000
Co ×4 at 0.0000 0.5000 0.2500
B ×4 at 0.5000 0.5000 0.1651
Volume 66.2 Å³ per formula unit, formation energy -0.432 eV/atom

---

### CoLaB5O10
Space group P2_1/c (No. 14), 68 atoms in the conventional cell
Cell: a = 8.751 Å, b = 7.606 Å, c = 12.596 Å, β = 131.36 °
La ×4 at 0.0546 0.3140 0.7351
Co ×4 at 0.5219 0.0890 0.6247
B ×4 at 0.4898 0.1840 0.9163
B ×4 at 0.1586 0.9070 0.5080
B ×4 at 0.7324 0.9650 0.9484
B ×4 at 0.9041 0.1725 0.8894
B ×4 at 0.3577 0.9174 0.7681
O ×4 at 0.8797 0.0385 0.6089
O ×4 at 0.5601 0.8462 0.5667
O ×4 at 0.6838 0.1260 0.9904
O ×4 at 0.9688 0.2805 0.0078
O ×4 at 0.0839 0.1081 0.9137
O ×4 at 0.7730 0.0205 0.8563
O ×4 at 0.5614 0.8461 0.8732
O ×4 at 0.3272 0.0792 0.8153
O ×4 at 0.3230 0.9650 0.6396
O ×4 at 0.2186 0.7781 0.7424
Volume 157.3 Å³ per formula unit, formation energy -2.809 eV/atom

---

### Li2CoBO4
Space group Pnma (No. 62), 32 atoms in the conventional cell
Cell: a = 10.219 Å, b = 5.736 Å, c = 4.922 Å
Li ×8 at 0.8354 0.0026 0.6716
Co ×4 at 0.9154 0.2500 0.1776
B ×4 at 0.5859 0.2500 0.6640
O ×8 at 0.6490 0.0370 0.7794
O ×4 at 0.5986 0.2500 0.3648
O ×4 at 0.9428 0.2500 0.7912
Volume 72.1 Å³ per formula unit, formation energy -2.062 eV/atom